Crystal structures (computed, ±5 kJ/mol per atom)

### CdH5N2Br3
Space group P2_1/c (No. 14), 44 atoms in the conventional cell
Cell: a = 3.899 Å, b = 17.525 Å, c = 9.801 Å, β = 93.59 °
Cd ×4 at 0.7129 0.5686 0.8523; neighbours 6 Br at 2.66–3.00 Å
H ×4 at 0.3994 0.5846 0.4704; neighbours 1 N at 1.02 Å
H ×4 at 0.3924 0.6276 0.3217; neighbours 1 N at 1.02 Å
H ×4 at 0.2122 0.7375 0.4161; neighbours 1 N at 1.03 Å
H ×4 at 0.2509 0.6983 0.5717; neighbours 1 N at 1.03 Å
H ×4 at 0.9402 0.6679 0.4560; neighbours 1 N at 1.04 Å
Br ×4 at 0.6884 0.7103 0.7536; neighbours 1 Cd at 2.66 Å
Br ×4 at 0.1823 0.5181 0.6799; neighbours 2 Cd at 2.72–2.73 Å
Br ×4 at 0.7501 0.4070 0.9534; neighbours 3 Cd at 2.74–3.00 Å
N ×4 at 0.4459 0.6352 0.4239; neighbours 2 H at 1.02 Å, 1 N at 1.44 Å
N ×4 at 0.1918 0.6874 0.4696; neighbours 3 H at 1.03 Å, 1 N at 1.44 Å
Volume 167.1 Å³ per formula unit, formation energy -544 kJ/mol

### CdH4Br2O8
Space group P2_12_12_1 (No. 19), 60 atoms in the conventional cell
Cell: a = 6.076 Å, b = 9.159 Å, c = 12.392 Å
Cd ×4 at 0.4376 0.4227 0.2828; neighbours 7 O at 2.29–2.49 Å
H ×4 at 0.3535 0.0285 0.6196; neighbours 1 O at 0.97 Å
H ×4 at 0.2002 0.9114 0.5764; neighbours 1 O at 0.97 Å
H ×4 at 0.6393 0.0830 0.3989; neighbours 1 O at 0.97 Å
H ×4 at 0.2577 0.5659 0.5814; neighbours 1 O at 0.98 Å
Br ×4 at 0.1774 0.1521 0.3834; neighbours 3 O at 1.65–1.67 Å
Br ×4 at 0.2090 0.7120 0.3866; neighbours 3 O at 1.65 Å
O ×4 at 0.9256 0.7859 0.6957; neighbours 1 Br at 1.67 Å, 1 Cd at 2.35 Å
O ×4 at 0.6878 0.2370 0.9916; neighbours 1 Br at 1.65 Å
O ×4 at 0.3881 0.7420 0.7802; neighbours 1 Br at 1.65 Å, 1 Cd at 2.49 Å
O ×4 at 0.7449 0.4946 0.1689; neighbours 1 Br at 1.65 Å, 1 Cd at 2.43 Å
O ×4 at 0.1594 0.5336 0.3855; neighbours 1 Br at 1.66 Å, 1 Cd at 2.35 Å
O ×4 at 0.0876 0.7690 0.9215; neighbours 1 Br at 1.67 Å, 1 Cd at 2.46 Å
O ×4 at 0.2391 0.4874 0.6338; neighbours 2 H at 0.97 Å, 1 Cd at 2.29 Å
O ×4 at 0.7967 0.5150 0.9058; neighbours 2 H at 0.97 Å, 1 Cd at 2.29 Å
Volume 172.4 Å³ per formula unit, formation energy -857 kJ/mol